Relaxed crystal structure (calculated, ±0.7 kcal/mol per atom)

### MgCo2Al2O6
Space group R-3 (No. 148), 33 atoms in the conventional cell
Cell: a = 4.911 Å, c = 14.707 Å
Mg ×3 at 0.3333 0.6667 0.6667; neighbours 6 O at 2.00 Å
Al ×6 at 0.6667 0.3333 0.6833; neighbours 6 O at 1.86–2.03 Å
Co ×6 at 0.0000 0.0000 0.8315; neighbours 6 O at 2.06–2.21 Å
O ×18 at 0.3486 0.3289 0.5943; neighbours 2 Al at 1.86–2.03 Å, 1 Mg at 2.00 Å, 2 Co at 2.06–2.21 Å
Volume 102.4 Å³ per formula unit, formation energy −630 kcal/mol
Same arrangement of atoms: Sr2Pr2PtO6, MgNi2Fe2O6